## Polymorphs of Na2MnTi3Si4O22 (calculated, ±7 meV/atom)

A) P1, 415.1 Å³ per formula unit, relative energy 183 meV/atom
   Na: 7 to 8 O at 2.27–2.86 Å
   Ti: 6 O at 1.78–2.37 Å, 0 to 1 Mn at 2.86 Å
   Mn: 6 O at 1.86–2.04 Å, 1 Ti at 2.86 Å
   Si: 4 O at 1.58–1.68 Å
   O: 0 to 2 Si at 1.58–1.68 Å, 0 to 2 Ti at 1.78–2.37 Å, 0 to 1 Mn at 1.86–2.04 Å, 0 to 2 Na at 2.27–2.86 Å, 0 to 1 O at 1.21 Å
B) P1, 452.8 Å³ per formula unit, relative energy 0 meV/atom
   Na: 5 to 7 O at 2.29–2.97 Å
   Ti: 5 O at 1.75–2.53 Å
   Mn: 5 O at 1.86–2.13 Å
   Si: 4 O at 1.60–1.66 Å
   O: 0 to 2 Si at 1.60–1.66 Å, 0 to 2 Ti at 1.75–2.53 Å, 0 to 1 Mn at 1.86–2.13 Å, 0 to 2 Na at 2.29–2.97 Å, 0 to 1 O at 1.21–1.33 Å

## Crystal structure (±0.7 kcal/mol per atom)

Li4Mn3TiO8
Space group P-1 (No. 2), 48 atoms in the conventional cell
Cell: a = 5.857 Å, b = 5.965 Å, c = 14.535 Å, α = 87.96 °, β = 88.47 °, γ = 60.70 °
Li ×2 at 0.6716 0.1585 0.1649
Li ×1 at 0.5000 0.5000 0.0000
Li ×2 at 0.6703 0.6683 0.1644
Li ×1 at 0.5000 0.0000 0.0000
Li ×1 at 0.0000 0.5000 0.5000
Li ×2 at 0.1582 0.1765 0.6621
Li ×2 at 0.1504 0.6765 0.6664
Li ×1 at 0.0000 0.0000 0.5000
Ti ×2 at 0.3574 0.3198 0.3314
Ti ×1 at 0.0000 0.0000 0.0000
Mn ×1 at 0.5000 0.5000 0.5000
Mn ×2 at 0.1698 0.6615 0.1677
Mn ×1 at 0.5000 0.0000 0.5000
Mn ×2 at 0.3548 0.8203 0.3325
Mn ×1 at 0.0000 0.5000 0.0000
Mn ×2 at 0.1737 0.1591 0.1669
O ×2 at 0.4841 0.5408 0.7478
O ×2 at 0.6537 0.1560 0.4167
O ×2 at 0.4911 0.0066 0.7402
O ×2 at 0.3460 0.3320 0.5907
O ×2 at 0.1913 0.6424 0.4004
O ×2 at 0.2976 0.3349 0.0817
O ×2 at 0.0452 0.4432 0.2511
O ×2 at 0.1965 0.1648 0.4220
O ×2 at 0.3075 0.8686 0.0836
O ×2 at 0.1621 0.1456 0.9182
O ×2 at 0.0522 0.9852 0.2528
O ×2 at 0.8371 0.3275 0.0694
Volume 147.5 Å³ per formula unit, formation energy -883 kcal/mol

## Crystal structures (±1.2 kcal/mol per atom)

Li4Mn4Ti5O18
Space group P2_12_12 (No. 18), 62 atoms in the conventional cell
Cell: a = 9.052 Å, b = 25.312 Å, c = 2.865 Å
Li ×4 at 0.1910 0.9923 0.0056; neighbours 5 O at 2.06–2.19 Å
Li ×4 at 0.1692 0.1852 0.0006; neighbours 4 O at 2.12–2.16 Å
Ti ×2 at 0.0000 0.5000 0.0307; neighbours 6 O at 1.88–2.01 Å, 2 Ti at 2.87 Å
Ti ×4 at 0.9741 0.0989 0.0002; neighbours 6 O at 1.88–2.03 Å, 2 Ti at 2.87 Å
Ti ×4 at 0.1835 0.8112 0.5004; neighbours 6 O at 1.90–2.07 Å, 2 Ti at 2.87 Å
Mn ×4 at 0.9725 0.3093 0.0001; neighbours 5 O at 1.92–2.12 Å
Mn ×4 at 0.1744 0.5856 0.5007; neighbours 6 O at 1.91–2.27 Å
O ×4 at 0.9647 0.4219 0.0016; neighbours 2 Mn at 1.91 Å, 1 Ti at 2.00 Å
O ×4 at 0.0749 0.9462 0.5008; neighbours 2 Ti at 1.88 Å, 2 Li at 2.12–2.13 Å
O ×4 at 0.0221 0.1533 0.5006; neighbours 3 Ti at 2.03–2.07 Å, 2 Li at 2.12 Å
O ×4 at 0.1582 0.6698 0.5002; neighbours 3 Mn at 1.93–2.14 Å, 2 Li at 2.15 Å
O ×4 at 0.1312 0.7658 0.0004; neighbours 2 Ti at 1.90 Å, 1 Mn at 2.12 Å
O ×4 at 0.1448 0.4964 0.4997; neighbours 2 Ti at 1.88–2.01 Å, 2 Li at 2.06–2.08 Å, 1 Mn at 2.27 Å
O ×4 at 0.1077 0.2942 0.5000; neighbours 2 Mn at 1.92 Å, 1 Ti at 1.94 Å
O ×4 at 0.2111 0.8631 0.0005; neighbours 3 Ti at 1.93–1.96 Å
O ×4 at 0.1837 0.0788 0.0007; neighbours 2 Mn at 1.93 Å, 1 Ti at 1.96 Å, 1 Li at 2.19 Å
Volume 328.3 Å³ per formula unit, formation energy -1905 kcal/mol

---

ScNiSb
Space group F-43m (No. 216), 12 atoms in the conventional cell
Cell: a = 6.055 Å
Sc ×4 at 0.0000 0.5000 0.5000; neighbours 4 Ni at 2.62 Å, 6 Sb at 3.03 Å
Ni ×4 at 0.2500 0.2500 0.7500; neighbours 4 Sb at 2.62 Å, 4 Sc at 2.62 Å
Sb ×4 at 0.5000 0.5000 0.5000; neighbours 4 Ni at 2.62 Å, 6 Sc at 3.03 Å
Volume 55.5 Å³ per formula unit, formation energy -69 kcal/mol
Same arrangement of atoms: MoTcZn, TiFeTe, LiCdP, MgAgAs

---

ErAlO3
Space group P6_3/mmc (No. 194), 10 atoms in the conventional cell
Cell: a = 3.424 Å, c = 11.327 Å
Er ×2 at 0.0000 0.0000 0.5000; neighbours 8 O at 2.23–2.83 Å
Al ×2 at 0.6667 0.3333 0.7500; neighbours 5 O at 1.80–1.98 Å
O ×4 at 0.6667 0.3333 0.5910; neighbours 1 Al at 1.80 Å, 3 Er at 2.23 Å
O ×2 at 0.0000 0.0000 0.7500; neighbours 3 Al at 1.98 Å, 2 Er at 2.83 Å
Volume 57.5 Å³ per formula unit, formation energy -421 kcal/mol
Same arrangement of atoms: YCrO3, YLuO3, EuGaO3, LuAlO3

---

B13C2
Space group R-3m (No. 166), 45 atoms in the conventional cell
Cell: a = 5.638 Å, c = 12.079 Å
B ×3 at 0.3333 0.6667 0.1667; neighbours 2 C at 1.44 Å
B ×18 at 0.4949 0.5051 0.3086; neighbours 1 C at 1.60 Å, 5 B at 1.78–1.81 Å
B ×18 at 0.2279 0.7721 0.7800; neighbours 6 B at 1.76–1.81 Å
C ×6 at 0.3333 0.6667 0.2858; neighbours 4 B at 1.44–1.60 Å
Volume 110.8 Å³ per formula unit, formation energy -26 kcal/mol

## Polymorphs of Li2Mn3Ti2O10 (±11 kJ/mol)

A) P-1, 179.2 Å³ per formula unit, energy above the lowest 0.0 kJ/mol
   Li: 5 O at 1.98–2.21 Å
   Ti: 6 O at 1.77–2.18 Å, 1 Ti at 2.79 Å, 0 to 1 Mn at 2.90 Å
   Mn: 6 O at 1.83–2.37 Å, 0 to 1 Ti at 2.90 Å
   O: 0 to 3 Mn at 1.83–2.37 Å, 1 to 2 Ti at 1.77–2.18 Å, 0 to 2 Li at 1.98–2.21 Å

B) P1, 178.3 Å³ per formula unit, energy above the lowest 7.9 kJ/mol
   Li: 5 to 6 O at 1.99–2.41 Å
   Ti: 6 O at 1.76–2.18 Å, 1 Ti at 2.78 Å, 0 to 1 Mn at 2.89 Å
   Mn: 6 O at 1.85–2.27 Å, 0 to 1 Ti at 2.89 Å
   O: 0 to 3 Mn at 1.85–2.27 Å, 1 to 2 Ti at 1.76–2.18 Å, 0 to 2 Li at 1.99–2.41 Å

## Crystal structure (±0.7 kcal/mol per atom)

Na6MnTiSi6O18
Space group R3m (No. 160), 96 atoms in the conventional cell
Cell: a = 10.083 Å, c = 12.876 Å
Na ×9 at 0.4883 0.9767 0.5021; neighbours 8 O at 2.19–2.87 Å
Na ×9 at 0.1928 0.8072 0.3483; neighbours 9 O at 2.24–3.04 Å
Ti ×3 at 0.3333 0.6667 0.6577; neighbours 6 O at 1.89–2.02 Å
Mn ×3 at 0.3333 0.6667 0.9105; neighbours 6 O at 2.12–2.48 Å
Si ×9 at 0.4852 0.9704 0.2358; neighbours 4 O at 1.55–1.64 Å
Si ×9 at 0.6388 0.8194 0.0942; neighbours 4 O at 1.59–1.64 Å
O ×9 at 0.8241 0.9120 0.0926; neighbours 1 Si at 1.62 Å, 1 Ti at 2.02 Å, 1 Mn at 2.48 Å, 2 Na at 2.87 Å
O ×9 at 0.5777 0.4223 0.2405; neighbours 1 Si at 1.62 Å, 1 Ti at 1.89 Å, 3 Na at 2.53–3.04 Å
O ×9 at 0.4442 0.5558 0.3430; neighbours 1 Si at 1.55 Å, 3 Na at 2.19–2.24 Å
O ×18 at 0.5931 0.9275 0.1635; neighbours 2 Si at 1.64 Å, 3 Na at 2.43–2.73 Å
O ×9 at 0.5496 0.7748 0.9862; neighbours 1 Si at 1.59 Å, 1 Mn at 2.12 Å, 3 Na at 2.30–2.95 Å
Volume 377.9 Å³ per formula unit, formation energy -2094 kcal/mol

## Crystal structures

Li2Mn2TiO6
Space group Cmce (No. 64), 44 atoms in the conventional cell
Cell: a = 8.563 Å, b = 5.336 Å, c = 10.034 Å
Li ×8; neighbours 4 O at 1.96–2.13 Å
Ti ×4; neighbours 6 O at 1.96–1.98 Å, 2 Mn at 2.87 Å
Mn ×8; neighbours 6 O at 1.91–2.29 Å, 1 Mn at 2.82 Å, 1 Ti at 2.87 Å
O ×8; neighbours 2 Mn at 1.91 Å, 1 Ti at 1.98 Å
O ×16; neighbours 2 Mn at 1.91–2.29 Å, 2 Li at 1.96–2.13 Å, 1 Ti at 1.96 Å
Volume 114.6 Å³ per formula unit, formation energy -615 kcal/mol

LiMn3TiO8
Space group P-1 (No. 2), 39 atoms in the conventional cell
Cell: a = 5.834 Å, b = 5.926 Å, c = 13.969 Å, α = 90.32 °, β = 90.72 °, γ = 118.08 °
Li ×2; neighbours 4 O at 1.96–2.13 Å
Li ×1; neighbours 6 O at 1.96–2.34 Å
Ti ×2; neighbours 6 O at 1.86–2.06 Å, 2 Mn at 2.88–2.90 Å
Ti ×1; neighbours 6 O at 1.93–1.99 Å, 2 Mn at 2.87 Å
Mn ×1; neighbours 6 O at 1.89–1.91 Å, 2 Ti at 2.90 Å
Mn ×2; neighbours 6 O at 1.90–2.13 Å, 2 Ti at 2.87 Å
Mn ×1; neighbours 6 O at 1.89–1.93 Å
Mn ×2; neighbours 6 O at 1.89–1.96 Å
Mn ×2; neighbours 6 O at 1.85–1.96 Å
Mn ×1; neighbours 6 O at 1.92–2.22 Å
O ×2; neighbours 1 Ti at 1.86 Å, 2 Mn at 1.89–2.22 Å, 1 Li at 2.13 Å
O ×2; neighbours 3 Mn at 1.89–2.12 Å, 1 Li at 1.96 Å
O ×2; neighbours 2 Mn at 1.89 Å, 1 Ti at 2.06 Å
O ×2; neighbours 2 Mn at 1.90–1.93 Å, 1 Ti at 1.99 Å
O ×2; neighbours 2 Mn at 1.90 Å, 1 Ti at 2.04 Å, 1 Li at 2.12 Å
O ×2; neighbours 3 Mn at 1.85–2.13 Å
O ×2; neighbours 2 Mn at 1.90–1.97 Å, 1 Ti at 1.93 Å, 1 Li at 2.34 Å
O ×2; neighbours 2 Mn at 1.91 Å, 1 Li at 1.96 Å, 1 Ti at 2.05 Å
O ×2; neighbours 2 Mn at 1.93 Å, 1 Ti at 1.95 Å, 1 Li at 2.14 Å
O ×2; neighbours 3 Mn at 1.91–1.96 Å, 1 Li at 1.97 Å
O ×2; neighbours 1 Ti at 1.90 Å, 2 Mn at 1.92–1.96 Å
O ×2; neighbours 1 Ti at 1.87 Å, 2 Mn at 1.95 Å
Volume 142.0 Å³ per formula unit, formation energy -660 kcal/mol

Li2Mn2TiO5
Space group C2 (No. 5), 40 atoms in the conventional cell
Cell: a = 5.207 Å, b = 14.941 Å, c = 5.216 Å, β = 110.26 °
Li ×2; neighbours 6 O at 2.07–2.14 Å
Li ×2; neighbours 6 O at 2.05–2.37 Å
Li ×2; neighbours 6 O at 2.09–2.14 Å
Li ×2; neighbours 6 O at 2.01–2.31 Å
Ti ×2; neighbours 6 O at 1.94–2.13 Å
Ti ×2; neighbours 6 O at 1.91–2.19 Å
Mn ×2; neighbours 6 O at 2.14–2.16 Å
Mn ×2; neighbours 6 O at 2.12–2.27 Å
Mn ×2; neighbours 6 O at 2.11–2.35 Å
Mn ×2; neighbours 6 O at 2.13–2.23 Å
O ×4; neighbours 2 Ti at 1.94–2.19 Å, 3 Li at 2.05–2.14 Å, 1 Mn at 2.11 Å
O ×4; neighbours 1 Ti at 1.93 Å, 2 Li at 2.08–2.31 Å, 3 Mn at 2.13–2.27 Å
O ×4; neighbours 1 Ti at 1.94 Å, 3 Li at 2.01–2.14 Å, 2 Mn at 2.12–2.35 Å
O ×4; neighbours 4 Mn at 2.11–2.23 Å, 1 Ti at 2.13 Å, 1 Li at 2.14 Å
O ×4; neighbours 1 Ti at 1.91 Å, 3 Li at 2.07–2.37 Å, 2 Mn at 2.14 Å
Volume 95.2 Å³ per formula unit, formation energy -576 kcal/mol

Li2MnTiO4
Space group P2/m (No. 10), 8 atoms in the conventional cell
Cell: a = 5.120 Å, b = 2.974 Å, c = 5.261 Å, β = 110.29 °
Li ×1; neighbours 6 O at 2.20–2.33 Å
Li ×1; neighbours 6 O at 2.09 Å
Ti ×1; neighbours 6 O at 1.93–2.01 Å
Mn ×1; neighbours 6 O at 2.12–2.18 Å
O ×2; neighbours 1 Ti at 1.93 Å, 3 Li at 2.10–2.33 Å, 2 Mn at 2.12 Å
O ×2; neighbours 2 Ti at 2.01 Å, 3 Li at 2.09–2.20 Å, 1 Mn at 2.18 Å
Volume 75.2 Å³ per formula unit, formation energy -481 kcal/mol

## Polymorphs of Li8Mn3TiP6O24 (±7 meV/atom)

a) P1, 462.9 Å³ per formula unit, energy above the lowest 0 meV/atom; a = 8.354 Å, b = 8.358 Å, c = 8.975 Å, α = 116.8 °, β = 90.9 °, γ = 119.6 °
   Li: 4 to 5 O at 1.86–2.40 Å
   Ti: 6 O at 1.90–2.04 Å
   Mn: 6 O at 2.10–2.30 Å
   P: 4 O at 1.51–1.59 Å
   O: 1 P at 1.51–1.59 Å, 1 to 2 Li at 1.86–2.40 Å, 0 to 1 Ti at 1.90–2.04 Å, 0 to 1 Mn at 2.10–2.30 Å

b) P1, 470.4 Å³ per formula unit, energy above the lowest 4 meV/atom; a = 8.382 Å, b = 8.412 Å, c = 9.052 Å, α = 62.6 °, β = 62.6 °, γ = 60.6 °
   Li: 3 to 5 O at 1.87–2.32 Å
   Ti: 6 O at 1.85–2.10 Å
   Mn: 6 O at 2.00–2.33 Å
   P: 4 O at 1.49–1.58 Å
   O: 1 P at 1.49–1.58 Å, 0 to 2 Li at 1.87–2.32 Å, 0 to 1 Mn at 2.00–2.33 Å, 0 to 1 Ti at 1.85–2.10 Å

c) R3, 471.2 Å³ per formula unit, energy above the lowest 18 meV/atom; a = 8.411 Å, c = 23.073 Å
   Li: 3 to 4 O at 1.90–2.36 Å
   Ti: 6 O at 1.93–2.02 Å
   Mn: 6 O at 2.02–2.25 Å
   P: 4 O at 1.51–1.57 Å
   O: 1 P at 1.51–1.57 Å, 1 to 2 Li at 1.90–2.36 Å, 0 to 1 Mn at 2.02–2.25 Å, 0 to 1 Ti at 1.93–2.02 Å

## Polymorphs of Li2Mn3TiO8

1) P1, 142.1 Å³ per formula unit, relative energy 0 meV/atom; a = 8.083 Å, b = 8.124 Å, c = 8.658 Å, α = 89.9 °, β = 89.5 °, γ = 89.9 °
   Li: 4 O at 1.90–2.09 Å
   Ti: 6 O at 1.85–2.06 Å, 1 to 2 Mn at 2.83–2.90 Å
   Mn: 6 O at 1.86–2.24 Å, 0 to 1 Ti at 2.83–2.90 Å
   O: 2 to 3 Mn at 1.86–2.24 Å, 1 Li at 1.90–2.09 Å, 0 to 1 Ti at 1.85–2.06 Å
2) P-1, 144.5 Å³ per formula unit, relative energy 68 meV/atom; a = 5.680 Å, b = 8.623 Å, c = 10.214 Å, α = 114.8 °, β = 105.6 °, γ = 90.1 °
   Li: 6 O at 2.06–2.30 Å
   Ti: 6 O at 1.89–2.01 Å, 2 Mn at 2.81–2.87 Å
   Mn: 6 O at 1.89–2.28 Å, 0 to 2 Ti at 2.81–2.87 Å
   O: 2 to 3 Mn at 1.89–2.28 Å, 1 to 2 Li at 2.06–2.30 Å, 0 to 1 Ti at 1.89–2.01 Å
3) Cmc2_1, 137.1 Å³ per formula unit, relative energy 2 meV/atom; a = 5.676 Å, b = 10.294 Å, c = 9.387 Å
   Li: 4 O at 1.78–2.01 Å
   Ti: 6 O at 1.89–2.12 Å
   Mn: 6 O at 1.85–2.25 Å, 0 to 1 Mn at 2.80 Å
   O: 0 to 1 Ti at 1.89–2.12 Å, 1 Li at 1.78–2.01 Å, 2 to 3 Mn at 1.85–2.25 Å
4) P-1, 142.1 Å³ per formula unit, relative energy 5 meV/atom; a = 5.760 Å, b = 5.808 Å, c = 5.853 Å, α = 118.6 °, β = 91.8 °, γ = 118.6 °
   Li: 4 O at 1.94–2.04 Å
   Ti: 6 O at 1.93–1.98 Å, 2 Mn at 2.88 Å
   Mn: 6 O at 1.90–2.20 Å, 0 to 2 Ti at 2.88 Å
   O: 2 to 3 Mn at 1.90–2.20 Å, 0 to 1 Ti at 1.93–1.98 Å, 1 Li at 1.94–2.04 Å

## Coordination of Ti by N alone, 113 crystal sites

| neighbours | share |
| --- | --- |
| 6 | 44% |
| 4 | 38% |
| 5 | 8% |
| 3 | 4% |
| 2 | 3% |
| other | 3% |

## Polymorphs of MgTi6N4O6 (±3 kcal/mol)

A) Cm, 189.9 Å³ per formula unit, relative energy 19.8 kcal/mol; a = 10.154 Å, b = 3.732 Å, c = 10.035 Å, β = 93.0 °
   Mg: 4 O at 2.11–2.52 Å, 3 N at 2.14–2.27 Å
   Ti: 2 to 3 N at 1.88–2.68 Å, 2 to 4 O at 1.86–2.66 Å, 0 to 2 Ti at 2.77–2.88 Å
   N: 3 to 4 Ti at 1.88–2.68 Å, 0 to 2 Mg at 2.14–2.27 Å
   O: 3 to 4 Ti at 1.86–2.66 Å, 0 to 2 Mg at 2.11–2.52 Å

B) Cm, 184.1 Å³ per formula unit, relative energy 0.0 kcal/mol; a = 9.584 Å, b = 3.933 Å, c = 9.768 Å, β = 91.1 °
   Mg: 5 O at 2.05–2.49 Å, 2 N at 2.20–2.40 Å
   Ti: 2 to 4 O at 1.83–2.49 Å, 2 to 4 N at 1.93–2.34 Å
   N: 4 Ti at 1.93–2.34 Å, 0 to 1 Mg at 2.20–2.40 Å
   O: 3 to 4 Ti at 1.83–2.49 Å, 0 to 2 Mg at 2.05–2.49 Å

C) Amm2, 184.4 Å³ per formula unit, relative energy 0.1 kcal/mol; a = 9.766 Å, b = 3.907 Å, c = 9.666 Å
   Mg: 5 O at 2.06–2.34 Å, 2 N at 2.28 Å
   Ti: 2 to 3 N at 1.95–2.25 Å, 3 to 4 O at 1.87–2.41 Å
   N: 4 Ti at 1.95–2.25 Å, 0 to 1 Mg at 2.28 Å
   O: 3 to 4 Ti at 1.87–2.41 Å, 0 to 2 Mg at 2.06–2.34 Å

D) Cm, 187.9 Å³ per formula unit, relative energy 8.3 kcal/mol; a = 9.949 Å, b = 3.811 Å, c = 9.910 Å, β = 90.3 °
   Mg: 5 O at 2.05–2.56 Å, 2 N at 2.27 Å
   Ti: 3 to 4 O at 1.88–2.77 Å, 2 to 3 N at 1.82–2.70 Å, 0 to 3 Ti at 2.78–2.90 Å
   N: 3 to 4 Ti at 1.82–2.70 Å, 0 to 1 Mg at 2.27 Å
   O: 3 to 4 Ti at 1.88–2.77 Å, 0 to 2 Mg at 2.05–2.56 Å

E) C2/m, 187.5 Å³ per formula unit, relative energy 19.1 kcal/mol; a = 9.704 Å, b = 3.984 Å, c = 9.706 Å, β = 92.5 °
   Mg: 2 N at 1.97 Å, 4 O at 2.30 Å
   Ti: 3 to 4 O at 1.91–2.22 Å, 2 to 3 N at 1.98–2.08 Å, 0 to 2 Ti at 2.84 Å
   N: 4 Ti at 1.98–2.08 Å, 0 to 1 Mg at 1.97 Å
   O: 3 to 4 Ti at 1.91–2.22 Å, 0 to 2 Mg at 2.30 Å

F) Cm, 183.5 Å³ per formula unit, relative energy 4.0 kcal/mol; a = 9.563 Å, b = 3.952 Å, c = 9.716 Å, β = 91.8 °
   Mg: 2 N at 2.15–2.38 Å, 5 O at 2.21–2.49 Å
   Ti: 2 to 4 N at 1.90–2.30 Å, 2 to 4 O at 1.83–2.45 Å
   N: 4 Ti at 1.90–2.30 Å, 0 to 1 Mg at 2.15–2.38 Å
   O: 3 to 4 Ti at 1.83–2.45 Å, 0 to 2 Mg at 2.21–2.49 Å

G) Cm, 186.1 Å³ per formula unit, relative energy 10.8 kcal/mol; a = 9.834 Å, b = 3.845 Å, c = 9.857 Å, β = 92.6 °
   Mg: 4 O at 2.14–2.49 Å, 3 N at 2.21–2.26 Å
   Ti: 3 to 4 O at 1.86–2.73 Å, 2 to 3 N at 1.96–2.26 Å, 0 to 1 Ti at 2.84–2.89 Å
   N: 3 to 4 Ti at 1.96–2.26 Å, 0 to 2 Mg at 2.21–2.26 Å
   O: 3 to 4 Ti at 1.86–2.73 Å, 0 to 2 Mg at 2.14–2.49 Å